Relaxed crystal structure (calculated, ±0.03 eV per atom)

### BaTaNO2
Space group P4mm (No. 99), 5 atoms in the conventional cell
Cell: a = 4.051 Å, c = 4.272 Å
Ba ×1 at 0.5000 0.5000 0.0214; neighbours 8 O at 2.83–3.06 Å, 4 N at 2.87 Å
Ta ×1 at 0.0000 0.0000 0.5395; neighbours 2 N at 1.85–2.42 Å, 4 O at 2.04 Å
N ×1 at 0.0000 0.0000 0.9725; neighbours 2 Ta at 1.85–2.42 Å, 4 Ba at 2.87 Å
O ×2 at 0.0000 0.5000 0.4833; neighbours 2 Ta at 2.04 Å, 4 Ba at 2.83–3.06 Å
Volume 70.1 Å³ per formula unit, formation energy -12.99 eV per formula unit

---

Relaxed crystal structures (±0.05 eV per atom)

### TlC2O2
Space group P2_12_12_1 (No. 19), 40 atoms in the conventional cell
Cell: a = 6.227 Å, b = 7.114 Å, c = 14.650 Å
Tl ×4 at 0.4735 0.6159 0.6534; neighbours 5 O at 2.58–2.96 Å
Tl ×4 at 0.9127 0.4008 0.4589; neighbours 6 O at 2.71–2.94 Å
C ×4 at 0.9691 0.3736 0.6679; neighbours 2 O at 1.25 Å, 1 C at 1.46 Å
C ×4 at 0.5885 0.1041 0.0546; neighbours 2 O at 1.25 Å, 1 C at 1.46 Å
C ×4 at 0.9996 0.8828 0.7332; neighbours 2 C at 1.21–1.46 Å
C ×4 at 0.5369 0.1087 0.1521; neighbours 2 C at 1.21–1.46 Å
O ×4 at 0.4919 0.4726 0.4918; neighbours 1 C at 1.26 Å, 3 Tl at 2.58–2.80 Å
O ×4 at 0.7086 0.2308 0.0250; neighbours 1 C at 1.25 Å, 3 Tl at 2.89–2.96 Å
O ×4 at 0.3643 0.6084 0.1200; neighbours 1 C at 1.26 Å, 3 Tl at 2.69–2.94 Å
O ×4 at 0.7825 0.3497 0.6380; neighbours 1 C at 1.25 Å, 2 Tl at 2.71–2.77 Å
Volume 81.1 Å³ per formula unit, formation energy −3.18 eV per formula unit

---

### MgTbCo4
Space group F-43m (No. 216), 24 atoms in the conventional cell
Cell: a = 7.040 Å
Tb ×4 at 0.0000 0.5000 0.5000; neighbours 12 Co at 2.92 Å, 4 Mg at 3.05 Å
Mg ×4 at 0.2500 0.7500 0.2500; neighbours 12 Co at 2.92 Å, 4 Tb at 3.05 Å
Co ×16 at 0.3756 0.6244 0.6244; neighbours 6 Co at 2.48–2.50 Å, 3 Mg at 2.92 Å, 3 Tb at 2.92 Å
Volume 87.2 Å³ per formula unit, formation energy −0.76 eV per formula unit
Same arrangement of atoms: YCu4In, YbCu4Cd, YbPdCu4, ScCu4Sn

---

### CaEuIn2
Space group Fm-3m (No. 225), 16 atoms in the conventional cell
Cell: a = 7.769 Å
Ca ×4 at 0.5000 0.0000 0.0000; neighbours 8 In at 3.36 Å, 6 Eu at 3.88 Å
Eu ×4 at 0.5000 0.5000 0.0000; neighbours 8 In at 3.36 Å, 6 Ca at 3.88 Å
In ×8 at 0.2500 0.2500 0.2500; neighbours 4 Eu at 3.36 Å, 4 Ca at 3.36 Å
Volume 117.2 Å³ per formula unit, formation energy −2.10 eV per formula unit
Same arrangement of atoms: MgTbHg2, Mg2SmDy, HoAu2Sn, MgPrCd2

---

### SmH8N3S3O10
Space group P-1 (No. 2), 50 atoms in the conventional cell
Cell: a = 6.728 Å, b = 9.278 Å, c = 9.341 Å, α = 68.89 °, β = 75.39 °, γ = 83.56 °
Sm ×2 at 0.1323 0.1872 0.0831; neighbours 8 O at 2.35–2.47 Å
H ×2 at 0.0257 0.7718 0.3760; neighbours 1 N at 1.02 Å
H ×2 at 0.1840 0.1531 0.4083; neighbours 1 O at 0.98 Å
H ×2 at 0.1711 0.3446 0.5519; neighbours 1 N at 1.02 Å
H ×2 at 0.3364 0.0264 0.3591; neighbours 1 O at 0.97 Å
H ×2 at 0.3703 0.5463 0.2499; neighbours 1 N at 1.02 Å
H ×2 at 0.4156 0.6858 0.3117; neighbours 1 N at 1.02 Å
H ×2 at 0.5436 0.2625 0.3812; neighbours 1 N at 1.02 Å
H ×2 at 0.5810 0.2981 0.1882; neighbours 1 N at 1.02 Å
S ×2 at 0.3035 0.7825 0.0926; neighbours 3 O at 1.45 Å, 1 N at 1.62 Å
S ×2 at 0.2563 0.1117 0.6963; neighbours 3 O at 1.45 Å, 1 N at 1.64 Å
S ×2 at 0.2251 0.5588 0.7579; neighbours 3 O at 1.43–1.47 Å, 1 N at 1.64 Å
N ×2 at 0.1277 0.2351 0.5740; neighbours 2 H at 1.02 Å, 1 S at 1.64 Å
N ×2 at 0.3236 0.6520 0.2587; neighbours 2 H at 1.02 Å, 1 S at 1.62 Å
N ×2 at 0.5679 0.3464 0.2723; neighbours 2 H at 1.02 Å, 1 S at 1.64 Å
O ×2 at 0.1579 0.7218 0.0384; neighbours 1 S at 1.45 Å, 1 Sm at 2.42 Å
O ×2 at 0.2324 0.1053 0.3277; neighbours 2 H at 0.97 Å, 1 Sm at 2.38 Å
O ×2 at 0.0430 0.6608 0.7669; neighbours 1 S at 1.47 Å, 1 Sm at 2.36 Å
O ×2 at 0.2258 0.9175 0.1360; neighbours 1 S at 1.46 Å, 1 Sm at 2.41 Å
O ×2 at 0.5027 0.1880 0.0254; neighbours 1 S at 1.46 Å, 1 Sm at 2.41 Å
O ×2 at 0.2577 0.5058 0.6270; neighbours 1 S at 1.43 Å
O ×2 at 0.2326 0.1534 0.8358; neighbours 1 S at 1.45 Å, 1 Sm at 2.36 Å
O ×2 at 0.1681 0.9627 0.7348; neighbours 1 S at 1.45 Å, 1 Sm at 2.47 Å
O ×2 at 0.2217 0.4382 0.9107; neighbours 1 S at 1.46 Å, 1 Sm at 2.35 Å
O ×2 at 0.4676 0.1251 0.6069; neighbours 1 S at 1.45 Å
Volume 263.1 Å³ per formula unit, formation energy −32.14 eV per formula unit

---

### Ba2NbVO6
Space group C2/c (No. 15), 40 atoms in the conventional cell
Cell: a = 9.835 Å, b = 5.707 Å, c = 9.840 Å, β = 109.09 °
Ba ×8 at 0.8751 0.7489 0.8750; neighbours 12 O at 2.83–2.87 Å
Nb ×4 at 0.5000 0.7501 0.7500; neighbours 6 O at 1.96–2.02 Å
V ×4 at 0.7500 0.7500 0.5000; neighbours 6 O at 2.01–2.07 Å
O ×8 at 0.6228 0.9914 0.8726; neighbours 1 Nb at 1.96 Å, 1 V at 2.07 Å, 4 Ba at 2.83–2.85 Å
O ×8 at 0.6244 0.5028 0.3744; neighbours 1 V at 2.01 Å, 1 Nb at 2.02 Å, 4 Ba at 2.83–2.86 Å
O ×8 at 0.6247 0.7459 0.6254; neighbours 1 Nb at 2.00 Å, 1 V at 2.01 Å, 4 Ba at 2.84–2.87 Å
Volume 130.5 Å³ per formula unit, formation energy −31.42 eV per formula unit

---

### MgMn2Fe2P4O16
Space group P1 (No. 1), 25 atoms in the conventional cell
Cell: a = 4.784 Å, b = 5.913 Å, c = 10.127 Å, α = 89.62 °, β = 87.44 °, γ = 89.55 °
Mg ×1 at 0.9962 0.4943 0.9994; neighbours 6 O at 2.02–2.20 Å
Mn ×1 at 0.4697 0.2434 0.2357; neighbours 6 O at 2.01–2.21 Å
Mn ×1 at 0.9589 0.7580 0.2899; neighbours 6 O at 2.04–2.38 Å
Fe ×1 at 0.0396 0.2505 0.7075; neighbours 6 O at 1.84–2.24 Å
Fe ×1 at 0.5252 0.7570 0.7674; neighbours 6 O at 1.88–2.16 Å
P ×1 at 0.4169 0.7442 0.0883; neighbours 4 O at 1.51–1.57 Å
P ×1 at 0.8985 0.2570 0.4112; neighbours 4 O at 1.50–1.56 Å
P ×1 at 0.1009 0.7513 0.5970; neighbours 4 O at 1.47–1.59 Å
P ×1 at 0.5822 0.2497 0.8986; neighbours 4 O at 1.51–1.59 Å
O ×1 at 0.6851 0.2535 0.0378; neighbours 1 P at 1.51 Å, 1 Mg at 2.09 Å, 1 Mn at 2.21 Å
O ×1 at 0.7328 0.7222 0.0922; neighbours 1 P at 1.52 Å, 1 Mg at 2.04 Å, 1 Mn at 2.33 Å
O ×1 at 0.2928 0.9445 0.1630; neighbours 1 P at 1.51 Å, 2 Mn at 2.12–2.29 Å
O ×1 at 0.2581 0.5347 0.1482; neighbours 1 P at 1.56 Å, 1 Mg at 2.02 Å, 2 Mn at 2.19–2.38 Å
O ×1 at 0.7610 0.4581 0.3405; neighbours 1 P at 1.54 Å, 2 Mn at 2.07–2.20 Å
O ×1 at 0.7634 0.0517 0.3465; neighbours 1 P at 1.54 Å, 2 Mn at 2.04–2.15 Å
O ×1 at 0.2110 0.2553 0.3971; neighbours 1 P at 1.50 Å, 1 Mn at 2.01 Å
O ×1 at 0.1913 0.7519 0.4559; neighbours 1 P at 1.47 Å, 1 Mn at 2.06 Å
O ×1 at 0.8207 0.2597 0.5627; neighbours 1 P at 1.56 Å, 1 Fe at 1.84 Å
O ×1 at 0.7866 0.7509 0.6233; neighbours 1 P at 1.52 Å, 1 Fe at 1.88 Å
O ×1 at 0.2308 0.9538 0.6763; neighbours 1 P at 1.59 Å, 2 Fe at 1.99–2.06 Å
O ×1 at 0.2369 0.5511 0.6777; neighbours 1 P at 1.59 Å, 2 Fe at 2.03–2.09 Å
O ×1 at 0.7427 0.4570 0.8301; neighbours 1 P at 1.59 Å, 2 Fe at 2.16–2.21 Å, 1 Mg at 2.16 Å
O ×1 at 0.7096 0.0505 0.8184; neighbours 1 P at 1.54 Å, 2 Fe at 2.03–2.24 Å
O ×1 at 0.2658 0.2694 0.8871; neighbours 1 P at 1.53 Å, 1 Mg at 2.14 Å, 1 Fe at 2.16 Å
O ×1 at 0.3226 0.7405 0.9420; neighbours 1 P at 1.57 Å, 1 Fe at 1.98 Å, 1 Mg at 2.20 Å
Volume 286.2 Å³ per formula unit, formation energy −60.20 eV per formula unit